Relaxed crystal structure (calculated, machine-learned potential, ±0.03 eV/atom)

LiFeF4
Space group P-1 (No. 2), 48 atoms in the conventional cell
Cell: a = 4.767 Å, b = 7.518 Å, c = 15.724 Å, α = 81.21 °, β = 81.56 °, γ = 88.72 °
Li ×2 at 0.0138 0.3521 0.9556; neighbours 5 F at 1.88–2.04 Å
Li ×2 at 0.9541 0.3339 0.5482; neighbours 5 F at 1.93–2.10 Å
Li ×2 at 0.6228 0.8221 0.3156; neighbours 4 F at 1.80–1.99 Å
Li ×2 at 0.1886 0.6528 0.2334; neighbours 5 F at 1.80–2.31 Å
Fe ×2 at 0.9533 0.9920 0.1017; neighbours 6 F at 1.83–2.03 Å
Fe ×2 at 0.3988 0.5729 0.6413; neighbours 6 F at 1.88–2.03 Å
Fe ×2 at 0.0830 0.0661 0.4003; neighbours 6 F at 1.82–2.00 Å
Fe ×2 at 0.5463 0.6545 0.8664; neighbours 5 F at 1.84–1.91 Å
F ×2 at 0.1297 0.7608 0.6675; neighbours 2 Fe at 1.92–1.94 Å
F ×2 at 0.3219 0.8631 0.8380; neighbours 2 Fe at 1.91 Å
F ×2 at 0.2734 0.2074 0.8885; neighbours 1 Fe at 1.84 Å, 1 Li at 1.93 Å
F ×2 at 0.1327 0.1332 0.6130; neighbours 2 Li at 1.80–1.94 Å, 1 Fe at 1.89 Å
F ×2 at 0.1353 0.8956 0.1930; neighbours 1 Fe at 1.83 Å, 1 Li at 1.86 Å
F ×2 at 0.3813 0.0135 0.3217; neighbours 1 Fe at 1.82 Å, 1 Li at 1.83 Å
F ×2 at 0.1860 0.8858 0.0074; neighbours 2 Fe at 1.98–2.01 Å, 1 Li at 2.01 Å
F ×2 at 0.2197 0.5266 0.5478; neighbours 1 Fe at 1.88 Å, 2 Li at 1.94–1.98 Å
F ×2 at 0.1951 0.8906 0.4969; neighbours 2 Fe at 1.98–2.00 Å, 1 Li at 2.10 Å
F ×2 at 0.2587 0.5512 0.9492; neighbours 1 Fe at 1.84 Å, 2 Li at 1.90–2.04 Å
F ×2 at 0.1728 0.3949 0.7170; neighbours 2 Li at 1.80–1.98 Å, 1 Fe at 1.89 Å
F ×2 at 0.5557 0.6113 0.7500; neighbours 2 Fe at 1.90–2.03 Å, 1 Li at 2.31 Å
F ×2 at 0.2066 0.5423 0.1288; neighbours 1 Fe at 1.87 Å, 2 Li at 1.88–1.94 Å
F ×2 at 0.3364 0.6274 0.3573; neighbours 3 Li at 1.93–2.15 Å, 1 Fe at 1.94 Å
F ×2 at 0.2109 0.2109 0.0826; neighbours 2 Fe at 1.89–2.03 Å
F ×2 at 0.6928 0.7328 0.5756; neighbours 2 Fe at 1.94–1.98 Å
Volume 68.9 Å³ per formula unit, formation energy -2.736 eV/atom